Crystal structures (calculated, from a machine-learned potential, ±3 kJ/mol per atom)

### Mn2O3F
Space group P1 (No. 1), 24 atoms in the conventional cell
Cell: a = 4.482 Å, b = 5.908 Å, c = 9.433 Å, α = 71.76 °, β = 88.54 °, γ = 89.12 °
Mn ×1 at 0.5293 0.3687 0.7622; neighbours 5 O at 1.84–1.92 Å, 1 F at 1.92 Å
Mn ×1 at 0.4791 0.8739 0.7388; neighbours 5 O at 1.83–1.92 Å, 1 F at 2.01 Å
Mn ×1 at 0.4978 0.6230 0.2544; neighbours 5 O at 1.90–2.04 Å, 1 F at 2.08 Å
Mn ×1 at 0.4680 0.1439 0.2462; neighbours 4 O at 1.77–1.90 Å, 2 F at 1.91–2.00 Å
Mn ×1 at 0.0082 0.4967 0.0063; neighbours 5 O at 1.81–1.93 Å, 1 F at 1.95 Å
Mn ×1 at 0.9921 0.2458 0.5037; neighbours 4 O at 1.90–1.93 Å, 2 F at 2.07 Å
Mn ×1 at 0.0230 0.0064 0.9924; neighbours 4 O at 1.85–2.02 Å, 2 F at 1.96–2.11 Å
Mn ×1 at 0.0032 0.7442 0.4990; neighbours 4 O at 1.87–1.95 Å, 2 F at 2.05 Å
O ×1 at 0.1900 0.9459 0.5975; neighbours 3 Mn at 1.83–1.94 Å
O ×1 at 0.1992 0.2195 0.0986; neighbours 3 Mn at 1.81–2.02 Å
O ×1 at 0.1821 0.7020 0.0938; neighbours 3 Mn at 1.86–2.04 Å
O ×1 at 0.3235 0.0724 0.8469; neighbours 3 Mn at 1.85–1.92 Å
O ×1 at 0.3077 0.5759 0.8482; neighbours 3 Mn at 1.90–1.93 Å
O ×1 at 0.2920 0.3132 0.3502; neighbours 3 Mn at 1.77–2.00 Å
O ×1 at 0.3009 0.8395 0.3389; neighbours 3 Mn at 1.89–1.94 Å
O ×1 at 0.6984 0.1649 0.6601; neighbours 3 Mn at 1.90–1.92 Å
O ×1 at 0.6901 0.4253 0.1542; neighbours 3 Mn at 1.90–1.93 Å
O ×1 at 0.6935 0.6674 0.6559; neighbours 3 Mn at 1.88–1.95 Å
O ×1 at 0.8140 0.5469 0.4077; neighbours 3 Mn at 1.87–2.00 Å
O ×1 at 0.8201 0.3024 0.9037; neighbours 3 Mn at 1.84–1.93 Å
F ×1 at 0.2293 0.4388 0.6129; neighbours 3 Mn at 1.92–2.08 Å
F ×1 at 0.6948 0.9480 0.1411; neighbours 3 Mn at 1.96–2.08 Å
F ×1 at 0.7731 0.0502 0.3905; neighbours 3 Mn at 1.91–2.07 Å
F ×1 at 0.7906 0.7851 0.8968; neighbours 3 Mn at 1.95–2.11 Å
Volume 59.3 Å³ per formula unit, formation energy -1182 kJ/mol

---

### Mn3O2F4
Space group P-1 (No. 2), 18 atoms in the conventional cell
Cell: a = 5.530 Å, b = 5.685 Å, c = 7.291 Å, α = 74.22 °, β = 73.53 °, γ = 73.73 °
Mn ×2 at 0.6944 0.6886 0.8315; neighbours 2 O at 1.84 Å, 4 F at 1.97–2.28 Å
Mn ×2 at 0.3085 0.3701 0.6837; neighbours 2 O at 2.05–2.08 Å, 4 F at 2.09–2.22 Å
Mn ×1 at 0.0000 0.0000 0.5000; neighbours 2 O at 1.86 Å, 4 F at 2.01 Å
Mn ×1 at 0.0000 0.0000 0.0000; neighbours 2 O at 1.87 Å, 4 F at 1.96–2.13 Å
O ×2 at 0.0130 0.6816 0.6605; neighbours 3 Mn at 1.84–2.05 Å
O ×2 at 0.2097 0.2171 0.9819; neighbours 3 Mn at 1.84–2.08 Å
F ×2 at 0.3738 0.9375 0.3563; neighbours 3 Mn at 2.01–2.19 Å
F ×2 at 0.9285 0.8850 0.2851; neighbours 3 Mn at 1.96–2.14 Å
F ×2 at 0.5865 0.5763 0.6402; neighbours 3 Mn at 1.97–2.22 Å
F ×2 at 0.3332 0.7019 0.9839; neighbours 3 Mn at 1.98–2.28 Å
Volume 103.2 Å³ per formula unit, formation energy -2196 kJ/mol

---

### Mn12O5F19
Space group P1 (No. 1), 36 atoms in the conventional cell
Cell: a = 4.701 Å, b = 5.689 Å, c = 15.786 Å, α = 89.19 °, β = 89.12 °, γ = 87.63 °
Mn ×1 at 0.9802 0.8675 0.4178; neighbours 1 O at 1.77 Å, 5 F at 2.00–2.09 Å
Mn ×1 at 0.9908 0.1680 0.2484; neighbours 5 F at 2.01–2.15 Å, 1 O at 2.11 Å
Mn ×1 at 0.9808 0.8375 0.0940; neighbours 2 O at 1.87 Å, 4 F at 2.02–2.10 Å
Mn ×1 at 0.0190 0.8303 0.7493; neighbours 2 O at 1.91–1.94 Å, 4 F at 1.97–2.14 Å
Mn ×1 at 0.0092 0.1606 0.5772; neighbours 5 F at 2.04–2.18 Å, 1 O at 2.07 Å
Mn ×1 at 0.9770 0.1565 0.9083; neighbours 5 F at 2.02–2.24 Å, 1 O at 2.11 Å
Mn ×1 at 0.4912 0.6662 0.5935; neighbours 5 F at 2.04–2.27 Å, 1 O at 2.10 Å
Mn ×1 at 0.5179 0.6661 0.9175; neighbours 6 F at 2.02–2.24 Å
Mn ×1 at 0.4837 0.6889 0.2383; neighbours 2 O at 1.84–1.86 Å, 4 F at 2.01–2.15 Å
Mn ×1 at 0.4731 0.3485 0.0834; neighbours 5 F at 2.00–2.16 Å, 1 O at 2.26 Å
Mn ×1 at 0.5163 0.3414 0.4162; neighbours 1 O at 2.03 Å, 5 F at 2.08–2.34 Å
Mn ×1 at 0.5149 0.3275 0.7518; neighbours 2 O at 1.92–1.94 Å, 4 F at 1.97–2.18 Å
O ×1 at 0.7794 0.0918 0.4705; neighbours 3 Mn at 1.77–2.07 Å
O ×1 at 0.7761 0.0860 0.7935; neighbours 3 Mn at 1.92–2.11 Å
O ×1 at 0.7093 0.6427 0.1414; neighbours 3 Mn at 1.86–2.26 Å
O ×1 at 0.2883 0.5953 0.7102; neighbours 3 Mn at 1.91–2.10 Å
O ×1 at 0.2053 0.8807 0.1893; neighbours 3 Mn at 1.84–2.11 Å
F ×1 at 0.7414 0.9097 0.3120; neighbours 3 Mn at 2.03–2.15 Å
F ×1 at 0.8246 0.8562 0.6393; neighbours 3 Mn at 1.97–2.18 Å
F ×1 at 0.7653 0.8870 0.9852; neighbours 3 Mn at 2.02–2.20 Å
F ×1 at 0.7458 0.1271 0.1432; neighbours 3 Mn at 2.00–2.10 Å
F ×1 at 0.7078 0.4315 0.2995; neighbours 3 Mn at 2.01–2.12 Å
F ×1 at 0.7531 0.6114 0.4730; neighbours 3 Mn at 2.02–2.27 Å
F ×1 at 0.7336 0.3722 0.6456; neighbours 3 Mn at 1.97–2.15 Å
F ×1 at 0.7746 0.5849 0.8116; neighbours 3 Mn at 2.07–2.18 Å
F ×1 at 0.7345 0.3869 0.9771; neighbours 3 Mn at 2.02–2.08 Å
F ×1 at 0.2358 0.6084 0.0197; neighbours 3 Mn at 2.07–2.10 Å
F ×1 at 0.2559 0.3997 0.1961; neighbours 3 Mn at 2.01–2.12 Å
F ×1 at 0.2518 0.6531 0.3539; neighbours 3 Mn at 2.00–2.34 Å
F ×1 at 0.2869 0.3976 0.5281; neighbours 3 Mn at 2.05–2.13 Å
F ×1 at 0.3167 0.3543 0.8626; neighbours 3 Mn at 1.97–2.24 Å
F ×1 at 0.2508 0.8819 0.5161; neighbours 3 Mn at 2.03–2.14 Å
F ×1 at 0.2151 0.1317 0.3609; neighbours 3 Mn at 2.08 Å
F ×1 at 0.2037 0.0899 0.0306; neighbours 3 Mn at 2.05–2.24 Å
F ×1 at 0.2222 0.8710 0.8574; neighbours 3 Mn at 1.99–2.11 Å
F ×1 at 0.2679 0.0899 0.6873; neighbours 3 Mn at 2.10–2.16 Å
Volume 421.7 Å³ per formula unit, formation energy -9242 kJ/mol

---

### Mn6O7F5
Space group Pc (No. 7), 36 atoms in the conventional cell
Cell: a = 4.429 Å, b = 5.549 Å, c = 14.966 Å, β = 90.74 °
Mn ×2 at 0.9794 0.1448 0.4072; neighbours 3 O at 1.87–1.95 Å, 3 F at 1.95–2.08 Å
Mn ×2 at 0.9701 0.8408 0.2426; neighbours 4 O at 1.85–2.08 Å, 2 F at 1.93–2.21 Å
Mn ×2 at 0.9968 0.8425 0.5761; neighbours 3 O at 1.89–1.98 Å, 3 F at 2.01–2.12 Å
Mn ×2 at 0.4864 0.3488 0.5910; neighbours 3 O at 1.88–1.95 Å, 3 F at 1.94–2.11 Å
Mn ×2 at 0.4959 0.3561 0.9211; neighbours 4 O at 1.90–1.99 Å, 2 F at 2.06–2.10 Å
Mn ×2 at 0.4956 0.3672 0.2615; neighbours 4 O at 1.79–1.94 Å, 2 F at 1.94–2.00 Å
O ×2 at 0.7542 0.1101 0.3016; neighbours 3 Mn at 1.87–1.99 Å
O ×2 at 0.7776 0.1109 0.6336; neighbours 3 Mn at 1.85–1.98 Å
O ×2 at 0.7799 0.1200 0.9672; neighbours 3 Mn at 1.89–1.94 Å
O ×2 at 0.7229 0.5918 0.3160; neighbours 3 Mn at 1.79–2.08 Å
O ×2 at 0.2696 0.3774 0.3617; neighbours 3 Mn at 1.81–1.99 Å
O ×2 at 0.2798 0.6144 0.5312; neighbours 3 Mn at 1.91–1.95 Å
O ×2 at 0.2724 0.6164 0.1976; neighbours 3 Mn at 1.88–1.95 Å
F ×2 at 0.7454 0.3838 0.1562; neighbours 3 Mn at 1.94–2.11 Å
F ×2 at 0.7483 0.3784 0.4889; neighbours 3 Mn at 1.94–2.10 Å
F ×2 at 0.2478 0.1139 0.5112; neighbours 3 Mn at 1.95–2.12 Å
F ×2 at 0.2287 0.8740 0.3465; neighbours 3 Mn at 1.93–2.08 Å
F ×2 at 0.2493 0.1353 0.1887; neighbours 3 Mn at 2.00–2.21 Å
Volume 183.9 Å³ per formula unit, formation energy -3855 kJ/mol

---

### Mn12O5F19
Space group P1 (No. 1), 36 atoms in the conventional cell
Cell: a = 5.276 Å, b = 5.285 Å, c = 14.898 Å, α = 93.72 °, β = 92.39 °, γ = 93.29 °
Mn ×1 at 0.9376 0.9922 0.9903; neighbours 6 F at 2.06–2.47 Å, 1 O at 2.11 Å
Mn ×1 at 0.4492 0.0462 0.1741; neighbours 2 O at 2.04–2.16 Å, 4 F at 2.06–2.27 Å
Mn ×1 at 0.9001 0.0277 0.3291; neighbours 1 O at 1.81 Å, 5 F at 1.91–2.14 Å
Mn ×1 at 0.4501 0.0586 0.5065; neighbours 5 F at 2.03–2.26 Å, 1 O at 2.12 Å
Mn ×1 at 0.0315 0.0920 0.6650; neighbours 5 F at 2.06–2.16 Å, 1 O at 2.14 Å
Mn ×1 at 0.4962 0.8893 0.8366; neighbours 2 O at 1.87 Å, 4 F at 1.92–2.17 Å
Mn ×1 at 0.0989 0.5110 0.1725; neighbours 1 O at 1.83 Å, 5 F at 1.90–2.11 Å
Mn ×1 at 0.5273 0.4853 0.9899; neighbours 1 O at 2.10 Å, 6 F at 2.11–2.45 Å
Mn ×1 at 0.5137 0.5687 0.6658; neighbours 2 O at 1.85 Å, 4 F at 1.90–2.29 Å
Mn ×1 at 0.0528 0.5044 0.5107; neighbours 6 F at 2.07–2.37 Å, 1 O at 2.14 Å
Mn ×1 at 0.5701 0.5564 0.3281; neighbours 2 O at 1.83–1.88 Å, 4 F at 1.96–2.26 Å
Mn ×1 at 0.0124 0.5051 0.8435; neighbours 4 F at 2.06–2.47 Å, 2 O at 2.11 Å
O ×1 at 0.6424 0.8492 0.2657; neighbours 3 Mn at 1.81–2.04 Å
O ×1 at 0.7290 0.7155 0.9043; neighbours 4 Mn at 1.88–2.11 Å
O ×1 at 0.3394 0.6045 0.7715; neighbours 3 Mn at 1.86–2.13 Å
O ×1 at 0.3023 0.3253 0.6000; neighbours 4 Mn at 1.85–2.14 Å
O ×1 at 0.3414 0.3876 0.2465; neighbours 3 Mn at 1.83–2.16 Å
F ×1 at 0.1347 0.8590 0.2507; neighbours 3 Mn at 1.95–2.27 Å
F ×1 at 0.8677 0.6334 0.0866; neighbours 3 Mn at 1.90–2.47 Å
F ×1 at 0.2393 0.8201 0.5945; neighbours 4 Mn at 2.11–2.29 Å
F ×1 at 0.8632 0.7031 0.4030; neighbours 3 Mn at 1.96–2.21 Å
F ×1 at 0.2405 0.7991 0.9367; neighbours 4 Mn at 2.10–2.45 Å
F ×1 at 0.7179 0.8733 0.7167; neighbours 3 Mn at 1.98–2.17 Å
F ×1 at 0.3633 0.6716 0.1037; neighbours 3 Mn at 1.95–2.19 Å
F ×1 at 0.7187 0.6155 0.5660; neighbours 2 Mn at 1.90–2.07 Å
F ×1 at 0.3594 0.7082 0.4306; neighbours 3 Mn at 2.07–2.31 Å
F ×1 at 0.1669 0.3126 0.9477; neighbours 3 Mn at 2.08–2.17 Å
F ×1 at 0.6231 0.1579 0.0603; neighbours 3 Mn at 2.06–2.19 Å
F ×1 at 0.6384 0.2393 0.3916; neighbours 3 Mn at 2.02–2.25 Å
F ×1 at 0.8245 0.3830 0.7229; neighbours 3 Mn at 2.06–2.13 Å
F ×1 at 0.1445 0.1974 0.4142; neighbours 3 Mn at 1.91–2.26 Å
F ×1 at 0.1189 0.1559 0.1071; neighbours 3 Mn at 2.06–2.10 Å
F ×1 at 0.2382 0.0862 0.7852; neighbours 2 Mn at 1.92–2.06 Å
F ×1 at 0.8208 0.1310 0.5470; neighbours 3 Mn at 2.03–2.37 Å
F ×1 at 0.6801 0.1967 0.8893; neighbours 4 Mn at 1.95–2.47 Å
F ×1 at 0.8452 0.3378 0.2459; neighbours 3 Mn at 1.98–2.26 Å
Volume 413.4 Å³ per formula unit, formation energy -9224 kJ/mol

---

### Mn3O2F4
Space group C2/m (No. 12), 36 atoms in the conventional cell
Cell: a = 6.454 Å, b = 6.989 Å, c = 9.109 Å, β = 90.62 °
Mn ×2 at 0.5000 0.5000 0.5000; neighbours 2 O at 1.94 Å, 4 F at 2.00 Å
Mn ×4 at 0.9663 0.0000 0.1667; neighbours 1 O at 1.97 Å, 5 F at 2.06–2.13 Å
Mn ×4 at 0.5052 0.0000 0.6587; neighbours 3 O at 1.89–1.94 Å, 3 F at 2.01–2.13 Å
Mn ×2 at 0.5000 0.0000 0.0000; neighbours 2 O at 1.86 Å, 4 F at 2.01–2.14 Å
O ×4 at 0.3005 0.0000 0.5006; neighbours 3 Mn at 1.93–1.94 Å
O ×4 at 0.3393 0.0000 0.8288; neighbours 3 Mn at 1.86–1.97 Å
F ×8 at 0.4917 0.3053 0.3391; neighbours 3 Mn at 2.00–2.13 Å
F ×4 at 0.5000 0.2882 0.0000; neighbours 3 Mn at 2.01–2.13 Å
F ×4 at 0.2856 0.0000 0.1769; neighbours 3 Mn at 2.01–2.14 Å
Volume 102.7 Å³ per formula unit, formation energy -2184 kJ/mol

---

### Mn6O7F5
Space group P1 (No. 1), 36 atoms in the conventional cell
Cell: a = 4.503 Å, b = 5.502 Å, c = 14.990 Å, α = 90.14 °, β = 91.05 °, γ = 90.89 °
Mn ×1 at 0.9922 0.8383 0.4095; neighbours 4 O at 1.87–2.05 Å, 2 F at 1.94–2.18 Å
Mn ×1 at 0.9983 0.1594 0.2485; neighbours 2 O at 1.89–1.92 Å, 4 F at 1.93–2.09 Å
Mn ×1 at 0.9582 0.8237 0.0781; neighbours 3 O at 2.00–2.04 Å, 3 F at 2.10–2.20 Å
Mn ×1 at 0.9949 0.8265 0.7440; neighbours 4 O at 1.89–2.13 Å, 2 F at 2.01–2.24 Å
Mn ×1 at 0.0076 0.1475 0.5745; neighbours 3 O at 1.88–1.94 Å, 3 F at 2.00–2.07 Å
Mn ×1 at 0.9350 0.1494 0.9118; neighbours 3 O at 1.84–2.08 Å, 3 F at 1.96–2.28 Å
Mn ×1 at 0.5173 0.6491 0.5866; neighbours 4 O at 1.91–1.98 Å, 2 F at 2.05–2.08 Å
Mn ×1 at 0.5089 0.6378 0.9216; neighbours 4 O at 1.80–1.88 Å, 2 F at 1.97–2.03 Å
Mn ×1 at 0.4851 0.6510 0.2545; neighbours 4 O at 1.88–2.00 Å, 2 F at 2.11–2.15 Å
Mn ×1 at 0.4647 0.3879 0.0863; neighbours 4 O at 1.80–1.93 Å, 2 F at 1.97–2.01 Å
Mn ×1 at 0.5162 0.3662 0.4284; neighbours 4 O at 1.79–1.96 Å, 2 F at 1.94–1.99 Å
Mn ×1 at 0.5177 0.3556 0.7524; neighbours 3 O at 1.85–1.97 Å, 3 F at 1.94–2.15 Å
O ×1 at 0.7931 0.8884 0.3005; neighbours 3 Mn at 1.87–2.00 Å
O ×1 at 0.8013 0.8860 0.6338; neighbours 3 Mn at 1.89–1.94 Å
O ×1 at 0.7295 0.8911 0.9625; neighbours 3 Mn at 1.80–2.04 Å
O ×1 at 0.7831 0.1125 0.4680; neighbours 3 Mn at 1.88–2.00 Å
O ×1 at 0.7782 0.0983 0.7986; neighbours 3 Mn at 1.84–1.98 Å
O ×1 at 0.6906 0.6063 0.1480; neighbours 3 Mn at 1.80–2.00 Å
O ×1 at 0.7399 0.5982 0.4811; neighbours 3 Mn at 1.79–2.05 Å
O ×1 at 0.7268 0.5851 0.8199; neighbours 3 Mn at 1.85–2.13 Å
O ×1 at 0.7038 0.4050 0.9845; neighbours 3 Mn at 1.82–2.08 Å
O ×1 at 0.2714 0.6194 0.0235; neighbours 3 Mn at 1.81–2.00 Å
O ×1 at 0.2413 0.3993 0.1947; neighbours 3 Mn at 1.89–1.96 Å
O ×1 at 0.2867 0.6122 0.3646; neighbours 3 Mn at 1.90–1.96 Å
O ×1 at 0.2968 0.3769 0.5283; neighbours 3 Mn at 1.81–1.98 Å
O ×1 at 0.2985 0.6175 0.6954; neighbours 3 Mn at 1.93–1.95 Å
F ×1 at 0.7208 0.1312 0.1356; neighbours 3 Mn at 1.97–2.20 Å
F ×1 at 0.7531 0.3790 0.3178; neighbours 3 Mn at 1.96–2.15 Å
F ×1 at 0.7861 0.3895 0.6460; neighbours 3 Mn at 2.00–2.08 Å
F ×1 at 0.2467 0.3685 0.8688; neighbours 3 Mn at 1.96–2.15 Å
F ×1 at 0.2279 0.9162 0.1893; neighbours 3 Mn at 1.93–2.11 Å
F ×1 at 0.2473 0.8751 0.5144; neighbours 3 Mn at 1.94–2.07 Å
F ×1 at 0.2769 0.1304 0.3609; neighbours 3 Mn at 1.94–2.18 Å
F ×1 at 0.1981 0.1402 0.0252; neighbours 3 Mn at 2.01–2.19 Å
F ×1 at 0.2362 0.8562 0.8576; neighbours 3 Mn at 1.97–2.28 Å
F ×1 at 0.2697 0.1252 0.6850; neighbours 3 Mn at 1.94–2.24 Å
Volume 185.6 Å³ per formula unit, formation energy -3843 kJ/mol

---

### Mn3OF5
Space group P2_1 (No. 4), 18 atoms in the conventional cell
Cell: a = 5.833 Å, b = 4.753 Å, c = 7.947 Å, β = 91.96 °
Mn ×2 at 0.0896 0.9804 0.8291; neighbours 1 O at 2.04 Å, 5 F at 2.12–2.19 Å
Mn ×2 at 0.7518 0.0143 0.4853; neighbours 1 O at 1.77 Å, 5 F at 1.95–2.14 Å
Mn ×2 at 0.4276 0.0103 0.1734; neighbours 1 O at 2.08 Å, 5 F at 2.08–2.16 Å
O ×2 at 0.2768 0.6780 0.7138; neighbours 3 Mn at 1.77–2.08 Å
F ×2 at 0.9552 0.7175 0.4060; neighbours 3 Mn at 1.96–2.19 Å
F ×2 at 0.6213 0.6916 0.0633; neighbours 3 Mn at 2.08–2.12 Å
F ×2 at 0.7766 0.8235 0.7059; neighbours 3 Mn at 1.97–2.17 Å
F ×2 at 0.4511 0.7829 0.4084; neighbours 3 Mn at 1.95–2.16 Å
F ×2 at 0.1223 0.8016 0.0745; neighbours 3 Mn at 2.12–2.16 Å
Volume 110.1 Å³ per formula unit, formation energy -2365 kJ/mol